# Crystal structures (computed, ±0.05 eV per atom)

### Li2CoSiO4
Space group Pna2_1 (No. 33), 32 atoms in the conventional cell
Cell: a = 10.645 Å, b = 6.215 Å, c = 4.913 Å
Li ×4 at 0.8383 0.4996 0.2570
Li ×4 at 0.5782 0.7574 0.2567
Co ×4 at 0.6652 0.5063 0.7589
Si ×4 at 0.5860 0.2500 0.2640
O ×4 at 0.5890 0.2501 0.5961
O ×4 at 0.4409 0.2475 0.1561
O ×4 at 0.6585 0.4682 0.1606
O ×4 at 0.6575 0.0343 0.1534
Volume 81.2 Å³ per formula unit, formation energy −19.88 eV per formula unit

### WC
Space group P-6m2 (No. 187), 2 atoms in the conventional cell
Cell: a = 2.903 Å, c = 2.829 Å
W ×1 at 0.3333 0.6667 0.5000
C ×1 at 0.0000 0.0000 0.0000
Volume 20.7 Å³ per formula unit, formation energy −0.35 eV per formula unit
Same arrangement of atoms: RuC, LuTe, YTe

### NaCa2Mg2V3O12
Space group I4_1/acd (No. 142), 160 atoms in the conventional cell, origin choice 2
Cell: a = 12.375 Å, c = 12.359 Å
Na ×8 at 0.0000 0.7500 0.3750
Ca ×16 at 0.8783 0.0000 0.7500
Mg ×16 at 0.0000 0.0000 0.5000
V ×8 at 0.0000 0.2500 0.8750
V ×16 at 0.7500 0.8774 0.5000
O ×32 at 0.0406 0.0490 0.6552
O ×32 at 0.4453 0.8457 0.4598
O ×32 at 0.3451 0.0342 0.5522
Volume 236.6 Å³ per formula unit, formation energy −57.88 eV per formula unit
Same arrangement of atoms: NaCa2Zn2V3O12, KCa2Mg2V3O12, AgCa2Co2V3O12, NaCa2Co2V3O12

### Li2CrPO5
Space group P2_1/c (No. 14), 72 atoms in the conventional cell
Cell: a = 12.931 Å, b = 4.947 Å, c = 12.408 Å, β = 118.58 °
Li ×4 at 0.1325 0.7777 0.8173
Li ×4 at 0.4066 0.7644 0.5759
Li ×4 at 0.3597 0.2225 0.6817
Li ×4 at 0.8958 0.7509 0.8301
Cr ×4 at 0.4408 0.7234 0.8141
Cr ×4 at 0.0642 0.2655 0.8732
P ×4 at 0.3393 0.2026 0.9143
P ×4 at 0.8355 0.2465 0.9241
O ×4 at 0.3875 0.9146 0.9253
O ×4 at 0.5130 0.0298 0.7882
O ×4 at 0.3595 0.3774 0.8250
O ×4 at 0.1379 0.6084 0.9573
O ×4 at 0.2061 0.1628 0.8629
O ×4 at 0.3964 0.1530 0.5401
O ×4 at 0.2936 0.8166 0.6646
O ×4 at 0.8577 0.9411 0.9483
O ×4 at 0.9826 0.9615 0.7760
O ×4 at 0.9116 0.3641 0.8701
Volume 87.1 Å³ per formula unit, formation energy −22.62 eV per formula unit

* * *

# Crystal structures (±0.05 eV/atom)

### SrGeO3
Space group R-3 (No. 148), 30 atoms in the conventional cell
Cell: a = 5.214 Å, c = 15.986 Å
Sr ×6 at 0.3333 0.6667 0.2977
Ge ×6 at 0.6667 0.3333 0.1721
O ×18 at 0.3266 0.2526 0.2352
Volume 62.7 Å³ per formula unit, formation energy -2.500 eV/atom

---

### Ba2Sb2O7
Space group Imma (No. 74), 44 atoms in the conventional cell
Cell: a = 7.634 Å, b = 10.548 Å, c = 7.931 Å
Ba ×4 at 0.5000 0.0000 0.5000
Ba ×4 at 0.2500 0.7500 0.7500
Sb ×4 at 0.2500 0.7500 0.2500
Sb ×4 at 0.0000 0.5000 0.5000
O ×16 at 0.1968 0.8802 0.4239
O ×4 at 0.0000 0.7500 0.1546
O ×8 at 0.0000 0.0882 0.2925
Volume 159.7 Å³ per formula unit, formation energy -2.343 eV/atom

---

### SbN3O9F3
Space group P2_1 (No. 4), 32 atoms in the conventional cell
Cell: a = 6.541 Å, b = 9.160 Å, c = 7.479 Å, β = 90.97 °
Sb ×2 at 0.6320 0.0663 0.6920
N ×2 at 0.3505 0.2516 0.7219
N ×2 at 0.2246 0.7233 0.6228
N ×2 at 0.1833 0.0796 0.1436
O ×2 at 0.3222 0.1178 0.6668
O ×2 at 0.3472 0.6078 0.5659
O ×2 at 0.5456 0.2778 0.7559
O ×2 at 0.1458 0.7978 0.5078
O ×2 at 0.2149 0.7325 0.7819
O ×2 at 0.2207 0.3380 0.7389
O ×2 at 0.1375 0.9671 0.0588
O ×2 at 0.8327 0.5671 0.6911
O ×2 at 0.7620 0.6917 0.9270
F ×2 at 0.4189 0.5134 0.0735
F ×2 at 0.9089 0.0739 0.7399
F ×2 at 0.5886 0.8752 0.6159
Volume 224.0 Å³ per formula unit, formation energy -0.656 eV/atom

---

### HoFe6Sn4Ge2
Space group P6/mmm (No. 191), 13 atoms in the conventional cell
Cell: a = 5.271 Å, c = 8.648 Å
Ho ×1 at 0.0000 0.0000 0.0000
Fe ×6 at 0.5000 0.0000 0.2334
Sn ×2 at 0.3333 0.6667 0.5000
Sn ×2 at 0.0000 0.0000 0.3360
Ge ×2 at 0.3333 0.6667 0.0000
Volume 208.1 Å³ per formula unit, formation energy -0.226 eV/atom

---

### La2IrGa
Space group Amm2 (No. 38), 8 atoms in the conventional cell
Cell: a = 4.280 Å, b = 4.359 Å, c = 10.886 Å
La ×2 at 0.0000 0.5000 0.1047
La ×2 at 0.5000 0.5000 0.3885
Ga ×2 at 0.5000 0.0000 0.1855
Ir ×2 at 0.0000 0.0000 0.3215
Volume 101.6 Å³ per formula unit, formation energy -0.600 eV/atom

---

### NaPrNb4O12
Space group Pm (No. 6), 18 atoms in the conventional cell
Cell: a = 5.507 Å, b = 7.690 Å, c = 5.559 Å, β = 90.02 °
Na ×1 at 0.4872 0.0000 0.4732
Pr ×1 at 0.9989 0.5000 0.9959
Nb ×2 at 0.4951 0.7577 0.9750
Nb ×2 at 0.9885 0.2477 0.4818
O ×2 at 0.7911 0.7366 0.7953
O ×2 at 0.2226 0.7403 0.2273
O ×2 at 0.7422 0.6948 0.2698
O ×2 at 0.2847 0.2042 0.7264
O ×1 at 0.4451 0.5000 0.9654
O ×1 at 0.5368 0.0000 0.0671
O ×1 at 0.0474 0.5000 0.5654
O ×1 at 0.9339 0.0000 0.4833
Volume 235.4 Å³ per formula unit, formation energy -2.943 eV/atom

---

### CsTmMo2O8
Space group C2/c (No. 15), 48 atoms in the conventional cell
Cell: a = 10.622 Å, b = 10.385 Å, c = 7.634 Å, β = 130.51 °
Cs ×4 at 0.5000 0.6933 0.7500
Tm ×4 at 0.5000 0.2689 0.7500
Mo ×8 at 0.3063 0.0019 0.7673
O ×8 at 0.3150 0.9285 0.5704
O ×8 at 0.7737 0.1580 0.8734
O ×8 at 0.5236 0.1086 0.9672
O ×8 at 0.1328 0.9216 0.7039
Volume 160.0 Å³ per formula unit, formation energy -2.549 eV/atom

---

### Tm2GeO5
Space group Pnma (No. 62), 32 atoms in the conventional cell
Cell: a = 10.122 Å, b = 3.645 Å, c = 10.907 Å
Tm ×4 at 0.6096 0.7500 0.7811
Tm ×4 at 0.6364 0.7500 0.4453
Ge ×4 at 0.6754 0.7500 0.1222
O ×4 at 0.4922 0.7500 0.6055
O ×4 at 0.5075 0.7500 0.1542
O ×4 at 0.7303 0.2500 0.1199
O ×4 at 0.7419 0.2500 0.7702
O ×4 at 0.7247 0.7500 0.9635
Volume 100.6 Å³ per formula unit, formation energy -3.286 eV/atom